Relaxed crystal structure (computed, ±0.05 eV/atom)

### CePt2In7
Space group I4/mmm (No. 139), 20 atoms in the conventional cell
Cell: a = 4.573 Å, c = 21.427 Å
Ce ×2 at 0.5000 0.5000 0.0000; neighbours 12 In at 3.23 Å, 2 Pt at 3.73 Å, 4 Ce at 4.57 Å
In ×2 at 0.5000 0.5000 0.5000; neighbours 4 Ce at 3.23 Å, 8 In at 3.24 Å
In ×4 at 0.5000 0.0000 0.7500; neighbours 4 Pt at 2.81 Å, 6 In at 3.06–3.23 Å
In ×8 at 0.5000 0.0000 0.8926; neighbours 2 Pt at 2.70 Å, 7 In at 3.06–3.24 Å, 2 Ce at 3.24 Å
Pt ×4 at 0.0000 0.0000 0.6740; neighbours 8 In at 2.70–2.81 Å, 1 Ce at 3.73 Å
Volume 224.1 Å³ per formula unit, formation energy -0.585 eV/atom